Crystal structures (computed, from a machine-learned potential, ±1.2 kcal/mol per atom)

LiV2H2P4O16
Space group P1 (No. 1), 50 atoms in the conventional cell
Cell: a = 7.630 Å, b = 9.120 Å, c = 9.128 Å, α = 116.39 °, β = 102.15 °, γ = 102.01 °
Li ×1 at 0.3638 0.5305 0.9120
Li ×1 at 0.1410 0.3401 0.2187
V ×1 at 0.5098 0.7655 0.7505
V ×1 at 0.9880 0.5042 0.9908
V ×1 at 0.0018 0.0078 0.5149
V ×1 at 0.5031 0.2423 0.2472
P ×1 at 0.2650 0.7466 0.3953
P ×1 at 0.2583 0.2427 0.9023
P ×1 at 0.2399 0.3564 0.5142
P ×1 at 0.2387 0.8481 0.9978
P ×1 at 0.7666 0.6470 0.4943
P ×1 at 0.7610 0.1548 0.9889
P ×1 at 0.7325 0.2533 0.5972
P ×1 at 0.7406 0.7712 0.1095
H ×1 at 0.5176 0.2405 0.7296
H ×1 at 0.4873 0.7629 0.2727
H ×1 at 0.9854 0.5177 0.5082
H ×1 at 0.0214 0.9760 0.9868
O ×1 at 0.0470 0.8650 0.9298
O ×1 at 0.3445 0.8266 0.8652
O ×1 at 0.6265 0.9891 0.8103
O ×1 at 0.6786 0.7936 0.9491
O ×1 at 0.1426 0.3667 0.9238
O ×1 at 0.1570 0.8735 0.4379
O ×1 at 0.3324 0.7206 0.5526
O ×1 at 0.3734 0.5137 0.6921
O ×1 at 0.4323 0.3136 0.8722
O ×1 at 0.4467 0.8282 0.3739
O ×1 at 0.6659 0.6895 0.6328
O ×1 at 0.8205 0.8067 0.4738
O ×1 at 0.7997 0.3088 0.9625
O ×1 at 0.0692 0.3827 0.4295
O ×1 at 0.1224 0.0622 0.7376
O ×1 at 0.1385 0.5686 0.2372
O ×1 at 0.8664 0.4287 0.7524
O ×1 at 0.8767 0.9406 0.2703
O ×1 at 0.9516 0.6264 0.5694
O ×1 at 0.1710 0.1974 0.5407
O ×1 at 0.1984 0.6800 0.0016
O ×1 at 0.3508 0.3099 0.3869
O ×1 at 0.5446 0.1844 0.6175
O ×1 at 0.5650 0.6835 0.1264
O ×1 at 0.6271 0.4895 0.3255
O ×1 at 0.6929 0.2641 0.4347
O ×1 at 0.8394 0.1199 0.5756
O ×1 at 0.8615 0.6463 0.0632
O ×1 at 0.2945 0.2231 0.0616
O ×1 at 0.3690 0.0031 0.1735
O ×1 at 0.6360 0.1790 0.1070
O ×1 at 0.9367 0.1284 0.0613
Volume 261.1 Å³ per formula unit, formation energy −1296 kcal/mol

TlSr2YV2O7
Space group Pm (No. 6), 13 atoms in the conventional cell
Cell: a = 3.995 Å, b = 3.708 Å, c = 12.633 Å, β = 91.60 °
Sr ×1 at 0.0178 0.5000 0.3073
Sr ×1 at 0.9830 0.5000 0.6704
Y ×1 at 0.9855 0.5000 0.0013
Tl ×1 at 0.5396 0.0000 0.5010
V ×1 at 0.4995 0.0000 0.1507
V ×1 at 0.4712 0.0000 0.8532
O ×1 at 0.9974 0.0000 0.1243
O ×1 at 0.4948 0.5000 0.1071
O ×1 at 0.9593 0.0000 0.8894
O ×1 at 0.4712 0.5000 0.8996
O ×1 at 0.5125 0.0000 0.2962
O ×1 at 0.3911 0.0000 0.7103
O ×1 at 0.1771 0.5000 0.4894
Volume 187.1 Å³ per formula unit, formation energy −798 kcal/mol

W3TeO12
Space group P1 (No. 1), 16 atoms in the conventional cell
Cell: a = 5.071 Å, b = 5.286 Å, c = 7.320 Å, α = 86.82 °, β = 89.99 °, γ = 89.97 °
Te ×1 at 0.4980 0.5040 0.5028
W ×1 at 0.0063 0.0055 0.4748
W ×1 at 0.4912 0.4519 0.0029
W ×1 at 0.0014 0.9507 0.9751
O ×1 at 0.7060 0.7966 0.4472
O ×1 at 0.8950 0.9945 0.7458
O ×1 at 0.6980 0.1869 0.0505
O ×1 at 0.7929 0.2968 0.4480
O ×1 at 0.1916 0.2969 0.9520
O ×1 at 0.6036 0.4971 0.7519
O ×1 at 0.3999 0.5044 0.2502
O ×1 at 0.8067 0.6859 0.0493
O ×1 at 0.2035 0.7092 0.5527
O ×1 at 0.3100 0.7979 0.9469
O ×1 at 0.1020 0.0053 0.2434
O ×1 at 0.2939 0.2066 0.5517
Volume 195.9 Å³ per formula unit, formation energy −693 kcal/mol

CsGa3
Space group I-4m2 (No. 119), 24 atoms in the conventional cell
Cell: a = 6.353 Å, c = 15.205 Å
Cs ×2 at 0.5000 0.0000 0.7500
Cs ×4 at 0.5000 0.5000 0.3778
Ga ×8 at 0.7082 0.0000 0.5254
Ga ×8 at 0.0000 0.1931 0.6406
Ga ×2 at 0.0000 0.5000 0.7500
Volume 102.3 Å³ per formula unit, formation energy −21 kcal/mol